# Crystal structures of Na3Sc2P3O12 (computed, ±13 kJ/mol)

a) Cc, 250.5 Å³ per formula unit, energy above the lowest 0.8 kJ/mol; a = 15.475 Å, b = 8.905 Å, c = 8.877 Å, β = 125.0 °
   Na: 6 to 8 O at 2.33–3.00 Å
   Sc: 6 O at 2.00–2.16 Å
   P: 4 O at 1.52–1.54 Å
   O: 1 P at 1.52–1.54 Å, 1 Sc at 2.00–2.16 Å, 1 to 3 Na at 2.33–3.00 Å

b) Cc, 251.2 Å³ per formula unit, energy above the lowest 5.5 kJ/mol; a = 15.471 Å, b = 8.915 Å, c = 21.860 Å, β = 90.3 °
   Na: 6 to 8 O at 2.30–3.04 Å
   Sc: 6 O at 1.98–2.16 Å
   P: 4 O at 1.52–1.55 Å
   O: 1 P at 1.52–1.55 Å, 1 Sc at 1.98–2.16 Å, 0 to 3 Na at 2.30–3.04 Å

c) C2/c, 250.7 Å³ per formula unit, energy above the lowest 3.6 kJ/mol; a = 15.394 Å, b = 8.942 Å, c = 8.956 Å, β = 125.6 °
   Na: 6 to 8 O at 2.40–2.92 Å
   Sc: 6 O at 2.00–2.15 Å
   P: 4 O at 1.53–1.54 Å
   O: 1 P at 1.53–1.54 Å, 1 Sc at 2.00–2.15 Å, 1 to 3 Na at 2.40–2.92 Å

d) C2/c, 262.1 Å³ per formula unit, energy above the lowest 9.4 kJ/mol; a = 15.259 Å, b = 8.916 Å, c = 9.182 Å, β = 122.9 °
   Na: 6 to 8 O at 2.32–2.81 Å
   Sc: 6 O at 2.03–2.12 Å
   P: 4 O at 1.52 Å
   O: 1 P at 1.52 Å, 1 Sc at 2.03–2.12 Å, 1 to 2 Na at 2.32–2.81 Å

e) C2/c, 257.4 Å³ per formula unit, energy above the lowest 2.7 kJ/mol; a = 15.392 Å, b = 8.884 Å, c = 9.010 Å, β = 123.3 °
   Na: 6 to 8 O at 2.28–2.93 Å
   Sc: 6 O at 2.02–2.14 Å
   P: 4 O at 1.52–1.56 Å
   O: 1 P at 1.52–1.56 Å, 1 Sc at 2.02–2.14 Å, 1 to 2 Na at 2.28–2.93 Å

f) Cc, 258.4 Å³ per formula unit, energy above the lowest 0.0 kJ/mol; a = 15.337 Å, b = 8.896 Å, c = 9.075 Å, β = 123.4 °
   Na: 5 to 8 O at 2.33–2.67 Å
   Sc: 6 O at 2.02–2.13 Å
   P: 4 O at 1.52–1.54 Å
   O: 1 P at 1.52–1.54 Å, 1 Sc at 2.02–2.13 Å, 1 to 2 Na at 2.33–2.67 Å

* * *

# Crystal structures of Na3ScBr6 (±1.5 kcal/mol)

a) P-31c, 291.1 Å³ per formula unit, energy above the lowest 0.0 kcal/mol; a = 7.199 Å, c = 12.975 Å
   Na (0.667, 0.333, 0.463): 6 Br at 2.89–3.03 Å
   Na (0.000, 0.000, 0.750): 6 Br at 2.92 Å
   Sc (0.667, 0.333, 0.750): 6 Br at 2.65 Å
   Br (0.363, 0.318, 0.871): 1 Sc at 2.65 Å, 3 Na at 2.89–3.03 Å
b) Fm-3m, 313.4 Å³ per formula unit, energy above the lowest 33.9 kcal/mol; a = 10.782 Å
   Na (0.250, 0.250, 0.750): no near neighbours
   Na (0.000, 0.000, 0.500): 6 Br at 2.78 Å
   Sc (0.500, 0.500, 0.000): 6 Br at 2.61 Å
   Br (0.742, 0.000, 0.500): 1 Sc at 2.61 Å, 1 Na at 2.78 Å

* * *

# Crystal structures of Na3ScHfSiP2O12 (±13 kJ/mol)

A) Cc, 256.4 Å³ per formula unit, relative energy 3.5 kJ/mol
   Na: 6 to 8 O at 2.33–3.03 Å
   Hf: 6 O at 1.97–2.16 Å
   Sc: 6 O at 1.99–2.19 Å
   Si: 4 O at 1.60–1.66 Å
   P: 4 O at 1.51–1.56 Å
   O: 0 to 1 P at 1.51–1.56 Å, 0 to 1 Sc at 1.99–2.19 Å, 0 to 3 Na at 2.33–3.03 Å, 0 to 1 Si at 1.60–1.66 Å, 0 to 1 Hf at 1.97–2.16 Å

B) Cc, 257.5 Å³ per formula unit, relative energy 0.0 kJ/mol
   Na: 6 to 8 O at 2.29–2.98 Å
   Hf: 6 O at 2.01–2.15 Å
   Sc: 6 O at 1.93–2.21 Å
   Si: 4 O at 1.60–1.64 Å
   P: 4 O at 1.51–1.55 Å
   O: 0 to 1 Si at 1.60–1.64 Å, 0 to 1 Sc at 1.93–2.21 Å, 1 to 3 Na at 2.29–2.98 Å, 0 to 1 P at 1.51–1.55 Å, 0 to 1 Hf at 2.01–2.15 Å

* * *

# Crystal structures of Na3ScInP3O12 (±7 meV/atom)

1) P1, 253.9 Å³ per formula unit, relative energy 1 meV/atom
   Na: 5 to 8 O at 2.26–3.04 Å
   Sc: 6 O at 1.98–2.16 Å
   In: 6 O at 2.05–2.22 Å
   P: 4 O at 1.51–1.55 Å
   O: 1 P at 1.51–1.55 Å, 0 to 1 In at 2.05–2.22 Å, 0 to 3 Na at 2.26–3.04 Å, 0 to 1 Sc at 1.98–2.16 Å
2) P1, 252.1 Å³ per formula unit, relative energy 0 meV/atom
   Na: 6 to 8 O at 2.32–3.01 Å
   Sc: 6 O at 1.99–2.15 Å
   In: 6 O at 2.04–2.19 Å
   P: 4 O at 1.51–1.55 Å
   O: 1 P at 1.51–1.55 Å, 0 to 1 In at 2.04–2.19 Å, 1 to 3 Na at 2.32–3.01 Å, 0 to 1 Sc at 1.99–2.15 Å

* * *

# Crystal structures of Na3ScNbSi2PO12

A) Cc, 252.5 Å³ per formula unit, relative energy 15 meV/atom; a = 15.390 Å, b = 8.964 Å, c = 8.986 Å, β = 125.4 °
   Na: 6 to 8 O at 2.36–3.03 Å
   Sc: 6 O at 1.93–2.16 Å
   Nb: 6 O at 1.92–2.14 Å
   Si: 4 O at 1.57–1.69 Å
   P: 4 O at 1.50–1.58 Å
   O: 0 to 1 P at 1.50–1.58 Å, 0 to 1 Sc at 1.93–2.16 Å, 1 to 3 Na at 2.36–3.03 Å, 0 to 1 Si at 1.57–1.69 Å, 0 to 1 Nb at 1.92–2.14 Å

B) Cc, 258.8 Å³ per formula unit, relative energy 0 meV/atom; a = 15.234 Å, b = 8.957 Å, c = 9.059 Å, β = 123.1 °
   Na: 5 to 8 O at 2.28–2.91 Å
   Sc: 6 O at 1.96–2.21 Å
   Nb: 6 O at 1.87–2.13 Å
   Si: 4 O at 1.58–1.68 Å
   P: 4 O at 1.50–1.56 Å
   O: 0 to 1 Si at 1.58–1.68 Å, 0 to 1 Nb at 1.87–2.13 Å, 1 to 2 Na at 2.28–2.91 Å, 0 to 1 Sc at 1.96–2.21 Å, 0 to 1 P at 1.50–1.56 Å

* * *

# Crystal structures of Na3ScSiGeP2O12 (±13 kJ/mol)

A) Cc, 235.5 Å³ per formula unit, energy above the lowest 0.0 kJ/mol
   Na: 5 to 8 O at 2.21–3.03 Å
   Sc: 6 O at 1.96–2.18 Å
   Si: 4 O at 1.57–1.67 Å
   Ge: 6 O at 1.82–2.03 Å
   P: 4 O at 1.48–1.57 Å
   O: 0 to 1 P at 1.48–1.57 Å, 0 to 1 Sc at 1.96–2.18 Å, 0 to 3 Na at 2.21–3.03 Å, 0 to 1 Si at 1.57–1.67 Å, 0 to 1 Ge at 1.82–2.03 Å
B) Cc, 241.6 Å³ per formula unit, energy above the lowest 0.5 kJ/mol
   Na: 5 to 8 O at 2.23–2.88 Å
   Sc: 6 O at 1.91–2.17 Å
   Si: 4 O at 1.58–1.68 Å
   Ge: 6 O at 1.81–2.00 Å
   P: 4 O at 1.50–1.56 Å
   O: 0 to 1 Si at 1.58–1.68 Å, 0 to 1 Sc at 1.91–2.17 Å, 1 to 2 Na at 2.23–2.88 Å, 0 to 1 P at 1.50–1.56 Å, 0 to 1 Ge at 1.81–2.00 Å